# Relaxed crystal structure (calculated, ±5 kJ/mol per atom)

La5Si4
Space group P4_12_12 (No. 92), 36 atoms in the conventional cell
Cell: a = 8.028 Å, c = 15.364 Å
La ×8 at 0.8726 0.9819 0.3749; neighbours 6 Si at 3.01–3.16 Å, 10 La at 3.54–4.39 Å
La ×8 at 0.4897 0.1240 0.0510; neighbours 6 Si at 3.21–3.39 Å, 11 La at 3.69–4.44 Å
La ×4 at 0.1932 0.1932 0.5000; neighbours 6 Si at 3.18–3.24 Å, 8 La at 3.54–3.76 Å
Si ×8 at 0.5787 0.2107 0.4416; neighbours 1 Si at 2.46 Å, 8 La at 3.14–3.39 Å
Si ×8 at 0.3319 0.3016 0.7994; neighbours 1 Si at 2.46 Å, 7 La at 3.01–3.31 Å
Volume 247.6 Å³ per formula unit, formation energy -633 kJ/mol